## Crystal structures (computed, machine-learned potential, ±0.7 kcal/mol per atom)

### Li3Co2P3O12
Space group P2_1/c (No. 14), 80 atoms in the conventional cell
Cell: a = 8.533 Å, b = 8.524 Å, c = 14.434 Å, β = 124.74 °
Li ×4; neighbours 5 O at 1.90–2.37 Å
Li ×4; neighbours 4 O at 1.92–2.10 Å
Li ×4; neighbours 4 O at 1.94 Å
Co ×4; neighbours 6 O at 1.81–2.19 Å
Co ×4; neighbours 6 O at 1.81–2.07 Å
P ×4; neighbours 4 O at 1.52–1.54 Å
P ×4; neighbours 4 O at 1.50–1.55 Å
P ×4; neighbours 4 O at 1.52–1.54 Å
O ×4; neighbours 1 P at 1.53 Å, 1 Li at 1.94 Å, 1 Co at 1.98 Å
O ×4; neighbours 1 P at 1.53 Å, 1 Li at 1.92 Å, 1 Co at 2.03 Å
O ×4; neighbours 1 P at 1.54 Å, 1 Co at 1.81 Å
O ×4; neighbours 1 P at 1.54 Å, 1 Co at 1.81 Å
O ×4; neighbours 1 P at 1.52 Å, 1 Li at 1.95 Å, 1 Co at 2.02 Å
O ×4; neighbours 1 P at 1.52 Å, 1 Li at 1.92 Å, 1 Co at 2.03 Å
O ×4; neighbours 1 P at 1.55 Å, 2 Li at 1.97–2.37 Å, 1 Co at 2.00 Å
O ×4; neighbours 1 P at 1.52 Å, 1 Li at 1.90 Å, 1 Co at 2.02 Å
O ×4; neighbours 1 P at 1.55 Å, 2 Li at 1.95–2.07 Å, 1 Co at 2.02 Å
O ×4; neighbours 1 P at 1.54 Å, 2 Li at 1.94–2.10 Å, 1 Co at 2.07 Å
O ×4; neighbours 1 P at 1.50 Å, 1 Co at 1.91 Å
O ×4; neighbours 1 P at 1.54 Å, 2 Li at 1.95–2.03 Å, 1 Co at 2.19 Å
Volume 215.7 Å³ per formula unit, formation energy -1027 kcal/mol

### LiCoPO4
Space group Pnma (No. 62), 28 atoms in the conventional cell
Cell: a = 10.128 Å, b = 5.890 Å, c = 4.668 Å
Li ×4; neighbours 6 O at 2.07–2.14 Å
Co ×4; neighbours 6 O at 2.05–2.18 Å
P ×4; neighbours 4 O at 1.52–1.56 Å
O ×4; neighbours 1 P at 1.52 Å, 2 Li at 2.14 Å, 1 Co at 2.14 Å
O ×4; neighbours 1 P at 1.54 Å, 1 Co at 2.06 Å, 2 Li at 2.07 Å
O ×8; neighbours 1 P at 1.56 Å, 2 Co at 2.05–2.18 Å, 1 Li at 2.14 Å
Volume 69.6 Å³ per formula unit, formation energy -374 kcal/mol

### LiCo2P2O8
Space group P1 (No. 1), 26 atoms in the conventional cell
Cell: a = 5.215 Å, b = 7.782 Å, c = 8.616 Å, α = 88.98 °, β = 86.13 °, γ = 78.67 °
Li ×1; neighbours 4 O at 1.90–2.11 Å
Li ×1; neighbours 4 O at 1.94–2.24 Å
Co ×1; neighbours 4 O at 1.81–1.90 Å
Co ×1; neighbours 5 O at 1.82–2.15 Å
Co ×1; neighbours 5 O at 1.92–2.49 Å
Co ×1; neighbours 4 O at 1.93–2.00 Å
P ×1; neighbours 4 O at 1.51–1.57 Å
P ×1; neighbours 4 O at 1.51–1.56 Å
P ×1; neighbours 4 O at 1.50–1.55 Å
P ×1; neighbours 4 O at 1.50–1.57 Å
O ×1; neighbours 1 P at 1.52 Å, 1 Li at 1.90 Å, 1 Co at 1.98 Å
O ×1; neighbours 1 P at 1.55 Å, 1 Co at 1.83 Å
O ×1; neighbours 1 P at 1.56 Å, 1 Co at 1.90 Å, 1 Li at 2.09 Å
O ×1; neighbours 1 P at 1.57 Å, 2 Co at 1.82–2.49 Å
O ×1; neighbours 1 P at 1.55 Å, 1 Co at 1.84 Å
O ×1; neighbours 1 P at 1.51 Å, 1 Co at 1.97 Å
O ×1; neighbours 1 P at 1.56 Å, 1 Co at 1.87 Å, 1 Li at 2.24 Å
O ×1; neighbours 1 P at 1.51 Å, 1 Co at 1.94 Å
O ×1; neighbours 1 P at 1.55 Å, 1 Co at 1.81 Å
O ×1; neighbours 1 P at 1.50 Å, 1 Co at 1.92 Å
O ×1; neighbours 1 P at 1.56 Å, 1 Co at 1.91 Å, 1 Li at 2.03 Å
O ×1; neighbours 1 P at 1.54 Å, 1 Li at 2.00 Å, 1 Co at 2.00 Å
O ×1; neighbours 1 P at 1.57 Å, 1 Li at 2.03 Å, 2 Co at 2.05–2.15 Å
O ×1; neighbours 1 P at 1.50 Å, 1 Co at 1.93 Å
O ×1; neighbours 1 P at 1.54 Å, 1 Li at 1.94 Å, 1 Co at 1.98 Å
O ×1; neighbours 1 P at 1.53 Å, 1 Co at 1.95 Å, 1 Li at 2.11 Å
Volume 171.0 Å³ per formula unit, formation energy -620 kcal/mol

### LiCoPO4
Space group P2_1/c (No. 14), 84 atoms in the conventional cell
Cell: a = 8.571 Å, b = 7.833 Å, c = 16.964 Å, β = 119.72 °
Li ×4; neighbours 5 O at 1.96–2.32 Å
Li ×4; neighbours 3 O at 1.84 Å
Li ×4; neighbours 3 O at 1.93–1.98 Å
Co ×4; neighbours 4 O at 1.93–1.98 Å
Co ×4; neighbours 4 O at 1.96–1.99 Å
Co ×4; neighbours 4 O at 1.94–1.98 Å
P ×4; neighbours 4 O at 1.53 Å
P ×4; neighbours 4 O at 1.53 Å
P ×4; neighbours 4 O at 1.54 Å
O ×4; neighbours 1 P at 1.54 Å, 1 Li at 1.85 Å, 1 Co at 1.98 Å
O ×4; neighbours 1 P at 1.54 Å, 1 Li at 1.96 Å, 1 Co at 1.97 Å
O ×4; neighbours 1 P at 1.54 Å, 1 Co at 1.96 Å, 1 Li at 2.14 Å
O ×4; neighbours 1 P at 1.54 Å, 1 Co at 1.96 Å, 1 Li at 2.15 Å
O ×4; neighbours 1 P at 1.54 Å, 1 Co at 1.98 Å, 1 Li at 1.98 Å
O ×4; neighbours 1 P at 1.54 Å, 1 Li at 1.85 Å, 1 Co at 1.98 Å
O ×4; neighbours 1 P at 1.54 Å, 1 Li at 1.84 Å, 1 Co at 1.97 Å
O ×4; neighbours 1 P at 1.53 Å, 1 Co at 1.93 Å, 1 Li at 2.31 Å
O ×4; neighbours 1 P at 1.54 Å, 1 Co at 1.94 Å
O ×4; neighbours 1 P at 1.53 Å, 1 Co at 1.99 Å, 1 Li at 2.32 Å
O ×4; neighbours 1 P at 1.54 Å, 1 Li at 1.96 Å, 1 Co at 1.97 Å
O ×4; neighbours 1 P at 1.53 Å, 1 Li at 1.93 Å, 1 Co at 1.98 Å
Volume 82.4 Å³ per formula unit, formation energy -366 kcal/mol

### LiCoP2O7
Space group P-1 (No. 2), 22 atoms in the conventional cell
Cell: a = 4.869 Å, b = 5.957 Å, c = 8.665 Å, α = 73.70 °, β = 85.69 °, γ = 86.16 °
Li ×2; neighbours 5 O at 2.01–2.20 Å
Co ×2; neighbours 5 O at 1.87–2.08 Å
P ×2; neighbours 4 O at 1.50–1.59 Å
P ×2; neighbours 4 O at 1.50–1.59 Å
O ×2; neighbours 1 P at 1.50 Å, 1 Co at 1.97 Å
O ×2; neighbours 1 P at 1.53 Å, 1 Co at 1.87 Å, 1 Li at 2.17 Å
O ×2; neighbours 1 P at 1.50 Å, 2 Li at 2.02–2.04 Å
O ×2; neighbours 1 P at 1.51 Å, 1 Co at 1.88 Å
O ×2; neighbours 2 P at 1.59 Å
O ×2; neighbours 1 P at 1.52 Å, 1 Li at 2.01 Å, 1 Co at 2.08 Å
O ×2; neighbours 1 P at 1.54 Å, 1 Co at 1.87 Å, 1 Li at 2.20 Å
Volume 120.1 Å³ per formula unit, formation energy -561 kcal/mol

### Li3Co2P3O12
Space group R-3 (No. 148), 120 atoms in the conventional cell
Cell: a = 8.151 Å, c = 21.968 Å
Li ×18; neighbours 4 O at 1.88–2.12 Å
Co ×6; neighbours 6 O at 1.91–2.04 Å
Co ×6; neighbours 6 O at 1.90–1.93 Å
P ×18; neighbours 4 O at 1.50–1.58 Å
O ×18; neighbours 1 P at 1.58 Å, 1 Co at 1.90 Å, 2 Li at 1.97–2.12 Å
O ×18; neighbours 1 P at 1.53 Å, 1 Li at 1.90 Å, 1 Co at 1.93 Å
O ×18; neighbours 1 P at 1.53 Å, 1 Li at 1.88 Å, 1 Co at 2.04 Å
O ×18; neighbours 1 P at 1.50 Å, 1 Co at 1.91 Å
Volume 210.7 Å³ per formula unit, formation energy -1027 kcal/mol
Same arrangement of atoms: Li3Cr2P3O12, Li3In2P3O12, Li3Mo2P3O12, Li3W2P3O12